## Crystal structures (calculated, ±0.03 eV/atom)

### ZnNi2P2O10
Space group Fddd (No. 70), 120 atoms in the conventional cell, origin choice 2
Cell: a = 6.839 Å, b = 10.781 Å, c = 16.104 Å
Zn ×8 at 0.6250 0.1250 0.1250; neighbours 4 O at 2.11 Å
Ni ×16 at 0.7500 0.7500 0.0000; neighbours 6 O at 1.78–2.10 Å
P ×16 at 0.8750 0.8750 0.1684; neighbours 4 O at 1.53 Å
O ×32 at 0.5511 0.8655 0.0232; neighbours 1 P at 1.53 Å, 1 Ni at 1.88 Å
O ×16 at 0.3750 0.8750 0.2988; neighbours 2 Ni at 1.78 Å
O ×32 at 0.0968 0.0101 0.3627; neighbours 1 P at 1.54 Å, 1 Ni at 2.10 Å, 1 Zn at 2.11 Å
Volume 148.4 Å³ per formula unit, formation energy -1.580 eV/atom

### ZnNiP4O12
Space group C2/c (No. 15), 72 atoms in the conventional cell
Cell: a = 11.605 Å, b = 8.238 Å, c = 9.841 Å, β = 118.48 °
Zn ×4 at 0.0000 0.9477 0.7500; neighbours 6 O at 2.00–2.16 Å
Ni ×4 at 0.7500 0.7500 0.5000; neighbours 6 O at 2.00–2.07 Å
P ×8 at 0.8035 0.5063 0.8010; neighbours 4 O at 1.46–1.59 Å
P ×8 at 0.4889 0.2365 0.0222; neighbours 4 O at 1.46–1.59 Å
O ×8 at 0.9266 0.3919 0.8466; neighbours 2 P at 1.59 Å
O ×8 at 0.8540 0.6426 0.9312; neighbours 2 P at 1.59 Å
O ×8 at 0.7653 0.5741 0.6480; neighbours 1 P at 1.46 Å, 1 Ni at 2.00 Å
O ×8 at 0.7020 0.4127 0.8221; neighbours 1 P at 1.50 Å, 1 Ni at 2.06 Å, 1 Zn at 2.12 Å
O ×8 at 0.0497 0.7552 0.9177; neighbours 1 P at 1.51 Å, 1 Ni at 2.07 Å, 1 Zn at 2.16 Å
O ×8 at 0.9649 0.8802 0.0921; neighbours 1 P at 1.46 Å, 1 Zn at 2.00 Å
Volume 206.7 Å³ per formula unit, formation energy -2.313 eV/atom

### ZnNi3P3O13
Space group P-1 (No. 2), 40 atoms in the conventional cell
Cell: a = 5.976 Å, b = 7.291 Å, c = 10.162 Å, α = 100.68 °, β = 90.83 °, γ = 90.05 °
Zn ×2 at 0.2505 0.6374 0.1456; neighbours 5 O at 2.00–2.33 Å
Ni ×2 at 0.7629 0.3672 0.2014; neighbours 6 O at 1.82–1.97 Å
Ni ×2 at 0.7438 0.7676 0.4497; neighbours 5 O at 1.84–1.93 Å
Ni ×1 at 0.5000 0.0000 0.0000; neighbours 6 O at 1.97–2.07 Å
Ni ×1 at 0.0000 0.0000 0.0000; neighbours 6 O at 1.93–2.06 Å
P ×2 at 0.7473 0.1976 0.4699; neighbours 4 O at 1.51–1.56 Å
P ×2 at 0.7414 0.7335 0.7690; neighbours 4 O at 1.49–1.56 Å
P ×2 at 0.2490 0.3089 0.8684; neighbours 4 O at 1.52–1.56 Å
O ×2 at 0.2439 0.3623 0.7295; neighbours 1 P at 1.53 Å, 2 Ni at 1.89–1.97 Å
O ×2 at 0.4414 0.7199 0.4328; neighbours 1 P at 1.56 Å, 1 Ni at 1.84 Å
O ×2 at 0.7474 0.7926 0.6368; neighbours 1 P at 1.49 Å, 1 Ni at 1.88 Å
O ×2 at 0.4685 0.2125 0.8911; neighbours 1 P at 1.52 Å, 1 Ni at 2.07 Å, 1 Zn at 2.08 Å
O ×2 at 0.2126 0.6642 0.6250; neighbours 1 P at 1.54 Å, 1 Ni at 1.82 Å
O ×2 at 0.2409 0.8742 0.8954; neighbours 3 Ni at 1.85–1.99 Å
O ×2 at 0.9684 0.7897 0.1088; neighbours 1 P at 1.52 Å, 1 Ni at 2.06 Å, 1 Zn at 2.09 Å
O ×2 at 0.6991 0.0039 0.3929; neighbours 1 P at 1.51 Å, 1 Ni at 1.93 Å
O ×2 at 0.9265 0.5960 0.7987; neighbours 1 P at 1.56 Å, 1 Ni at 1.88 Å, 1 Zn at 2.17 Å
O ×2 at 0.4542 0.3923 0.2047; neighbours 1 P at 1.54 Å, 1 Ni at 1.85 Å, 1 Zn at 2.33 Å
O ×2 at 0.2485 0.5113 0.9529; neighbours 1 P at 1.56 Å, 1 Ni at 1.94 Å, 1 Zn at 2.00 Å
O ×2 at 0.0522 0.7862 0.4321; neighbours 1 P at 1.54 Å, 1 Ni at 1.86 Å
O ×2 at 0.2507 0.0924 0.1193; neighbours 1 P at 1.54 Å, 2 Ni at 1.95–1.97 Å
Volume 217.5 Å³ per formula unit, formation energy -1.793 eV/atom

### ZnNi3P4O14
Space group P2_1/c (No. 14), 44 atoms in the conventional cell
Cell: a = 7.156 Å, b = 7.242 Å, c = 9.514 Å, β = 113.71 °
Zn ×2 at 0.5000 0.0000 0.5000; neighbours 4 O at 2.12 Å
Ni ×4 at 0.8192 0.1282 0.9792; neighbours 6 O at 2.02–2.25 Å
Ni ×2 at 0.0000 0.0000 0.5000; neighbours 6 O at 2.00–2.17 Å
P ×4 at 0.4132 0.9051 0.8037; neighbours 4 O at 1.49–1.59 Å
P ×4 at 0.1366 0.2035 0.8152; neighbours 4 O at 1.51–1.58 Å
O ×4 at 0.2004 0.3845 0.9024; neighbours 1 P at 1.52 Å, 1 Zn at 2.13 Å, 1 Ni at 2.17 Å
O ×4 at 0.7234 0.3733 0.8673; neighbours 1 P at 1.54 Å, 2 Ni at 2.04–2.08 Å
O ×4 at 0.3762 0.7597 0.9047; neighbours 1 P at 1.52 Å, 1 Zn at 2.12 Å, 1 Ni at 2.25 Å
O ×4 at 0.3421 0.0973 0.8465; neighbours 2 P at 1.58 Å
O ×4 at 0.6281 0.5548 0.3263; neighbours 1 P at 1.49 Å, 1 Ni at 2.04 Å
O ×4 at 0.9696 0.7867 0.3582; neighbours 1 P at 1.52 Å, 2 Ni at 2.00–2.03 Å
O ×4 at 0.0234 0.4174 0.3849; neighbours 1 P at 1.51 Å, 2 Ni at 2.02 Å
Volume 225.7 Å³ per formula unit, formation energy -2.151 eV/atom